Relaxed crystal structure (computed, from a machine-learned potential, ±0.7 kcal/mol per atom)

YbZrF7
Space group P2_1 (No. 4), 18 atoms in the conventional cell
Cell: a = 5.942 Å, b = 5.722 Å, c = 8.118 Å, β = 103.23 °
Yb ×2; neighbours 8 F at 2.13–2.34 Å
Zr ×2; neighbours 6 F at 2.00–2.02 Å
F ×2; neighbours 2 Yb at 2.13–2.16 Å
F ×2; neighbours 1 Zr at 2.01 Å, 1 Yb at 2.20 Å
F ×2; neighbours 1 Zr at 2.02 Å, 1 Yb at 2.22 Å
F ×2; neighbours 1 Zr at 2.00 Å, 1 Yb at 2.29 Å
F ×2; neighbours 1 Zr at 2.00 Å, 1 Yb at 2.27 Å
F ×2; neighbours 1 Zr at 2.00 Å, 1 Yb at 2.34 Å
F ×2; neighbours 1 Zr at 2.01 Å, 1 Yb at 2.26 Å
Volume 134.3 Å³ per formula unit, formation energy -847 kcal/mol

---

Relaxed crystal structures (±0.05 eV/atom)

### La3MnO7
Space group P2_1/c (No. 14), 44 atoms in the conventional cell
Cell: a = 5.415 Å, b = 5.261 Å, c = 21.161 Å, β = 104.59 °
La ×4 at 0.5423 0.2510 0.8203; neighbours 9 O at 2.39–3.19 Å
La ×4 at 0.9228 0.2710 0.1778; neighbours 9 O at 2.30–2.94 Å
La ×4 at 0.7419 0.2607 0.0001; neighbours 12 O at 2.50–2.92 Å
Mn ×4 at 0.3269 0.2635 0.5924; neighbours 6 O at 1.74–2.21 Å
O ×4 at 0.8878 0.5088 0.3948; neighbours 1 Mn at 1.74 Å, 4 La at 2.47–2.91 Å
O ×4 at 0.1321 0.5050 0.0998; neighbours 1 Mn at 1.79 Å, 4 La at 2.47–2.88 Å
O ×4 at 0.5872 0.4728 0.5927; neighbours 1 Mn at 1.79 Å, 4 La at 2.56–2.75 Å
O ×4 at 0.4254 0.5015 0.9146; neighbours 1 Mn at 1.95 Å, 4 La at 2.50–2.64 Å
O ×4 at 0.2088 0.2747 0.5055; neighbours 1 Mn at 1.79 Å, 4 La at 2.51–2.92 Å
O ×4 at 0.4762 0.2568 0.1995; neighbours 1 Mn at 2.21 Å, 5 La at 2.49–2.92 Å
O ×4 at 0.0875 0.2713 0.7885; neighbours 5 La at 2.30–3.19 Å
Volume 145.8 Å³ per formula unit, formation energy -3.002 eV/atom

### Na2Al3Ta5Si6S6O48
Space group P1 (No. 1), 210 atoms in the conventional cell
Cell: a = 8.585 Å, b = 14.858 Å, c = 21.935 Å, α = 90.00 °, β = 90.72 °, γ = 90.32 °
Na: neighbours 5 to 7 O at 2.26–2.96 Å
Ta: neighbours 6 O at 1.80–2.24 Å
Al: neighbours 4 to 6 O at 1.71–2.33 Å
Si: neighbours 4 O at 1.55–1.68 Å
S: neighbours 4 O at 1.42–1.51 Å
O: neighbours 0 to 1 Si at 1.55–1.68 Å, 0 to 1 Al at 1.71–2.33 Å, 0 to 1 Na at 2.26–2.96 Å, 0 to 1 S at 1.42–1.51 Å, 0 to 1 Ta at 1.80–2.24 Å
Volume 932.5 Å³ per formula unit, formation energy -2.542 eV/atom

### Cu3LaMn4O12
Space group Im-3 (No. 204), 40 atoms in the conventional cell
Cell: a = 7.280 Å
La ×2 at 0.5000 0.5000 0.5000; neighbours 12 O at 2.57 Å
Mn ×8 at 0.7500 0.7500 0.7500; neighbours 6 O at 1.92 Å
Cu ×6 at 0.0000 0.5000 0.5000; neighbours 4 O at 1.96 Å
O ×24 at 0.0000 0.6980 0.8177; neighbours 2 Mn at 1.92 Å, 1 Cu at 1.96 Å, 1 La at 2.57 Å
Volume 192.9 Å³ per formula unit, formation energy -1.861 eV/atom
Same arrangement of atoms: NaCu3V4O12, MgCu3Cr4O12, CaCu3Ge4O12, CaCu3Ti4O12

### Mg14CuFeO16
Space group Pmmm (No. 47), 32 atoms in the conventional cell
Cell: a = 4.177 Å, b = 8.404 Å, c = 8.422 Å
Mg ×1 at 0.5000 0.0000 0.5000; neighbours 6 O at 2.08 Å
Mg ×1 at 0.5000 0.0000 0.0000; neighbours 6 O at 2.05–2.12 Å
Mg ×2 at 0.0000 0.5000 0.7538; neighbours 6 O at 2.07–2.14 Å
Mg ×2 at 0.0000 0.0000 0.7509; neighbours 6 O at 2.09–2.11 Å
Mg ×2 at 0.0000 0.7515 0.5000; neighbours 6 O at 2.09–2.11 Å
Mg ×2 at 0.0000 0.7487 0.0000; neighbours 6 O at 2.09–2.11 Å
Mg ×4 at 0.5000 0.7502 0.7527; neighbours 6 O at 2.08–2.13 Å
Fe ×1 at 0.5000 0.5000 0.5000; neighbours 6 O at 1.98–2.12 Å
Cu ×1 at 0.5000 0.5000 0.0000; neighbours 6 O at 2.09–2.23 Å
O ×2 at 0.5000 0.7520 0.5000; neighbours 5 Mg at 2.08–2.13 Å, 1 Fe at 2.12 Å
O ×2 at 0.5000 0.7567 0.0000; neighbours 5 Mg at 2.05–2.09 Å, 1 Cu at 2.16 Å
O ×4 at 0.0000 0.7488 0.7498; neighbours 6 Mg at 2.09–2.11 Å
O ×1 at 0.0000 0.5000 0.5000; neighbours 2 Fe at 2.09 Å, 4 Mg at 2.11–2.14 Å
O ×1 at 0.0000 0.5000 0.0000; neighbours 4 Mg at 2.07–2.09 Å, 2 Cu at 2.09 Å
O ×1 at 0.0000 0.0000 0.5000; neighbours 6 Mg at 2.09–2.11 Å
O ×1 at 0.0000 0.0000 0.0000; neighbours 6 Mg at 2.09–2.11 Å
O ×2 at 0.5000 0.5000 0.7355; neighbours 1 Fe at 1.98 Å, 4 Mg at 2.09 Å, 1 Cu at 2.23 Å
O ×2 at 0.5000 0.0000 0.7487; neighbours 6 Mg at 2.09–2.12 Å
Volume 295.7 Å³ per formula unit, formation energy -2.863 eV/atom

### Fe2Ti3WP6O24
Space group P1 (No. 1), 36 atoms in the conventional cell
Cell: a = 8.469 Å, b = 8.481 Å, c = 8.496 Å, α = 60.97 °, β = 61.15 °, γ = 61.10 °
Ti ×1 at 0.6445 0.6446 0.6453; neighbours 6 O at 1.87–2.03 Å
Ti ×1 at 0.8575 0.8575 0.8578; neighbours 6 O at 1.96–2.06 Å
Ti ×1 at 0.3565 0.3566 0.3578; neighbours 6 O at 1.95–2.07 Å
Fe ×1 at 0.9966 0.9960 0.9939; neighbours 6 O at 2.14–2.23 Å
Fe ×1 at 0.4991 0.4986 0.4994; neighbours 6 O at 2.18 Å
P ×1 at 0.5458 0.9525 0.2558; neighbours 4 O at 1.50–1.55 Å
P ×1 at 0.2562 0.5442 0.9520; neighbours 4 O at 1.50–1.55 Å
P ×1 at 0.9517 0.2563 0.5446; neighbours 4 O at 1.50–1.55 Å
P ×1 at 0.0432 0.7509 0.4588; neighbours 4 O at 1.50–1.56 Å
P ×1 at 0.7503 0.4581 0.0442; neighbours 4 O at 1.50–1.56 Å
P ×1 at 0.4574 0.0427 0.7506; neighbours 4 O at 1.50–1.55 Å
W ×1 at 0.1415 0.1403 0.1405; neighbours 6 O at 1.97–2.08 Å
O ×1 at 0.3247 0.5001 0.1067; neighbours 1 P at 1.50 Å, 1 Ti at 1.96 Å
O ×1 at 0.1065 0.3244 0.5030; neighbours 1 P at 1.50 Å, 1 Ti at 1.95 Å
O ×1 at 0.5034 0.1069 0.3236; neighbours 1 P at 1.50 Å, 1 Ti at 1.95 Å
O ×1 at 0.7381 0.9382 0.0947; neighbours 1 P at 1.54 Å, 1 Ti at 2.06 Å, 1 Fe at 2.14 Å
O ×1 at 0.3856 0.9903 0.1926; neighbours 1 P at 1.53 Å, 1 W at 1.97 Å
O ×1 at 0.5617 0.7558 0.4147; neighbours 1 P at 1.55 Å, 1 Ti at 2.03 Å, 1 Fe at 2.19 Å
O ×1 at 0.0948 0.7364 0.9382; neighbours 1 P at 1.53 Å, 1 Ti at 2.05 Å, 1 Fe at 2.15 Å
O ×1 at 0.4148 0.5625 0.7555; neighbours 1 P at 1.55 Å, 1 Ti at 2.02 Å, 1 Fe at 2.19 Å
O ×1 at 0.0021 0.8264 0.6061; neighbours 1 P at 1.50 Å, 1 Ti at 1.96 Å
O ×1 at 0.7545 0.4152 0.5640; neighbours 1 P at 1.55 Å, 1 Ti at 2.02 Å, 1 Fe at 2.18 Å
O ×1 at 0.0537 0.9084 0.2597; neighbours 1 P at 1.56 Å, 1 W at 2.05 Å, 1 Fe at 2.23 Å
O ×1 at 0.8272 0.6051 0.0029; neighbours 1 P at 1.50 Å, 1 Ti at 1.96 Å
O ×1 at 0.1958 0.3835 0.9863; neighbours 1 P at 1.53 Å, 1 W at 1.97 Å
O ×1 at 0.9380 0.0945 0.7371; neighbours 1 P at 1.54 Å, 1 Ti at 2.05 Å, 1 Fe at 2.14 Å
O ×1 at 0.2366 0.5928 0.4422; neighbours 1 P at 1.53 Å, 1 Ti at 2.07 Å, 1 Fe at 2.18 Å
O ×1 at 0.9866 0.1974 0.3845; neighbours 1 P at 1.52 Å, 1 W at 2.00 Å
O ×1 at 0.5916 0.4427 0.2366; neighbours 1 P at 1.53 Å, 1 Ti at 2.06 Å, 1 Fe at 2.19 Å
O ×1 at 0.9071 0.2590 0.0544; neighbours 1 P at 1.56 Å, 1 W at 2.06 Å, 1 Fe at 2.22 Å
O ×1 at 0.4429 0.2363 0.5923; neighbours 1 P at 1.53 Å, 1 Ti at 2.06 Å, 1 Fe at 2.18 Å
O ×1 at 0.6051 0.0002 0.8275; neighbours 1 P at 1.50 Å, 1 Ti at 1.96 Å
O ×1 at 0.2585 0.0526 0.9065; neighbours 1 P at 1.55 Å, 1 W at 2.08 Å, 1 Fe at 2.19 Å
O ×1 at 0.5052 0.8808 0.6840; neighbours 1 P at 1.54 Å, 1 Ti at 1.87 Å
O ×1 at 0.8803 0.6855 0.5055; neighbours 1 P at 1.54 Å, 1 Ti at 1.87 Å
O ×1 at 0.6849 0.5067 0.8808; neighbours 1 P at 1.54 Å, 1 Ti at 1.87 Å
Volume 441.9 Å³ per formula unit, formation energy -2.534 eV/atom

### FeH5CPO4
Space group Pc (No. 7), 48 atoms in the conventional cell
Cell: a = 8.636 Å, b = 5.677 Å, c = 9.541 Å, β = 90.03 °
Fe ×2 at 0.0242 0.5112 0.1371; neighbours 6 O at 2.05–2.30 Å
Fe ×2 at 0.9758 0.0090 0.3868; neighbours 6 O at 2.03–2.32 Å
P ×2 at 0.1954 0.9858 0.6686; neighbours 3 O at 1.51–1.55 Å, 1 C at 1.78 Å
P ×2 at 0.8049 0.4874 0.9186; neighbours 3 O at 1.51–1.55 Å, 1 C at 1.78 Å
H ×2 at 0.5901 0.4926 0.5734; neighbours 1 C at 1.09 Å
H ×2 at 0.4101 0.0038 0.8239; neighbours 1 C at 1.09 Å
H ×2 at 0.2120 0.3457 0.9467; neighbours 1 O at 0.97 Å
H ×2 at 0.2002 0.3878 0.4095; neighbours 1 O at 0.97 Å
H ×2 at 0.7830 0.1466 0.7017; neighbours 1 O at 0.97 Å
H ×2 at 0.8029 0.1164 0.1575; neighbours 1 O at 0.97 Å
H ×2 at 0.5438 0.3507 0.9175; neighbours 1 C at 1.09 Å
H ×2 at 0.5541 0.3372 0.4144; neighbours 1 C at 1.09 Å
H ×2 at 0.4587 0.8563 0.6655; neighbours 1 C at 1.09 Å
H ×2 at 0.4433 0.8322 0.1675; neighbours 1 C at 1.09 Å
C ×2 at 0.3964 0.0050 0.7104; neighbours 3 H at 1.09 Å, 1 P at 1.78 Å
C ×2 at 0.6038 0.5038 0.9599; neighbours 3 H at 1.09 Å, 1 P at 1.78 Å
O ×2 at 0.2124 0.5027 0.9871; neighbours 2 H at 0.97 Å, 1 Fe at 2.17 Å
O ×2 at 0.7874 0.9868 0.7378; neighbours 2 H at 0.97 Å, 1 Fe at 2.16 Å
O ×2 at 0.8239 0.4738 0.7616; neighbours 1 P at 1.51 Å, 1 Fe at 2.10 Å
O ×2 at 0.1762 0.9839 0.5114; neighbours 1 P at 1.51 Å, 1 Fe at 2.10 Å
O ×2 at 0.1104 0.1935 0.7400; neighbours 1 P at 1.55 Å, 2 Fe at 2.08–2.15 Å
O ×2 at 0.1288 0.2373 0.2406; neighbours 1 P at 1.55 Å, 2 Fe at 2.05–2.32 Å
O ×2 at 0.8866 0.7038 0.9848; neighbours 1 P at 1.55 Å, 2 Fe at 2.03–2.17 Å
O ×2 at 0.8758 0.7264 0.4959; neighbours 1 P at 1.55 Å, 2 Fe at 2.10–2.30 Å
Volume 116.9 Å³ per formula unit, formation energy -1.241 eV/atom

### Hf2Ni3Si
Space group P6_3/mmc (No. 194), 12 atoms in the conventional cell
Cell: a = 4.970 Å, c = 7.746 Å
Hf ×4 at 0.6667 0.3333 0.9459; neighbours 9 Ni at 2.75–2.91 Å, 3 Si at 2.90 Å, 4 Hf at 2.99–3.03 Å
Si ×2 at 0.0000 0.0000 0.0000; neighbours 6 Ni at 2.42 Å, 6 Hf at 2.90 Å
Ni ×6 at 0.1677 0.3354 0.7500; neighbours 2 Si at 2.42 Å, 4 Ni at 2.47–2.50 Å, 6 Hf at 2.75–2.91 Å
Volume 82.8 Å³ per formula unit, formation energy -0.666 eV/atom
Same arrangement of atoms: Nb2FeCo3, Ca2Mg3Si, Ta2V3Ge, Ta2Ni3Si

### NaLuP2O7
Space group P2_1/c (No. 14), 44 atoms in the conventional cell
Cell: a = 8.958 Å, b = 5.325 Å, c = 13.809 Å, β = 116.24 °
Na ×4 at 0.4445 0.7745 0.8065; neighbours 7 O at 2.42–3.00 Å
Lu ×4 at 0.7451 0.2627 0.4758; neighbours 6 O at 2.13–2.23 Å
P ×4 at 0.1829 0.2503 0.1532; neighbours 4 O at 1.50–1.60 Å
P ×4 at 0.6888 0.7197 0.1177; neighbours 4 O at 1.50–1.60 Å
O ×4 at 0.2900 0.4666 0.1469; neighbours 1 P at 1.53 Å, 1 Lu at 2.23 Å, 2 Na at 2.44–2.52 Å
O ×4 at 0.2682 0.1269 0.9577; neighbours 1 P at 1.50 Å, 1 Lu at 2.17 Å
O ×4 at 0.8326 0.7796 0.2361; neighbours 2 P at 1.60 Å
O ×4 at 0.0082 0.2387 0.5658; neighbours 1 P at 1.50 Å, 1 Lu at 2.13 Å
O ×4 at 0.6895 0.0604 0.5965; neighbours 1 P at 1.52 Å, 1 Lu at 2.22 Å, 1 Na at 2.44 Å
O ×4 at 0.5288 0.6993 0.6211; neighbours 1 P at 1.52 Å, 1 Lu at 2.22 Å, 2 Na at 2.44–3.00 Å
O ×4 at 0.7291 0.9979 0.8392; neighbours 1 P at 1.52 Å, 1 Lu at 2.23 Å, 2 Na at 2.42–2.66 Å
Volume 147.7 Å³ per formula unit, formation energy -2.995 eV/atom